## Crystal structures (computed, machine-learned potential, ±0.03 eV/atom)

### MgFe4Ti2O10
Space group P1 (No. 1), 17 atoms in the conventional cell
Cell: a = 5.044 Å, b = 5.555 Å, c = 7.487 Å, α = 109.00 °, β = 90.02 °, γ = 116.78 °
Mg ×1 at 0.4313 0.8724 0.7702; neighbours 6 O at 1.98–2.27 Å
Ti ×1 at 0.0260 0.0624 0.5105; neighbours 6 O at 1.85–2.17 Å, 2 Fe at 2.80 Å
Ti ×1 at 0.9967 0.9605 0.0221; neighbours 6 O at 1.84–2.34 Å, 1 Fe at 2.76 Å
Fe ×1 at 0.2144 0.4205 0.8989; neighbours 6 O at 2.01–2.13 Å, 2 Ti at 2.76–2.80 Å
Fe ×1 at 0.7760 0.5534 0.5929; neighbours 6 O at 1.99–2.21 Å, 1 Ti at 2.81 Å
Fe ×1 at 0.6419 0.2720 0.2015; neighbours 6 O at 1.92–2.22 Å
Fe ×1 at 0.3749 0.7528 0.3030; neighbours 6 O at 1.92–2.31 Å
O ×1 at 0.1884 0.0021 0.2523; neighbours 2 Ti at 1.87–2.08 Å, 2 Fe at 2.11–2.22 Å
O ×1 at 0.8602 0.0040 0.7398; neighbours 2 Ti at 1.97–2.34 Å, 1 Mg at 1.99 Å, 2 Fe at 2.11–2.21 Å
O ×1 at 0.5869 0.8408 0.0424; neighbours 1 Ti at 1.89 Å, 3 Fe at 2.13–2.31 Å, 1 Mg at 2.27 Å
O ×1 at 0.7492 0.1652 0.4252; neighbours 1 Ti at 1.91 Å, 3 Fe at 2.05–2.09 Å
O ×1 at 0.4001 0.2011 0.9669; neighbours 2 Fe at 1.96–2.01 Å, 1 Ti at 2.00 Å, 1 Mg at 2.01 Å
O ×1 at 0.1989 0.8148 0.5329; neighbours 2 Fe at 1.94–2.12 Å, 1 Ti at 1.98 Å, 1 Mg at 1.98 Å
O ×1 at 0.0408 0.3847 0.1430; neighbours 3 Fe at 1.92–2.06 Å, 1 Ti at 2.14 Å
O ×1 at 0.6568 0.6318 0.3561; neighbours 3 Fe at 1.92–2.10 Å, 1 Ti at 2.17 Å
O ×1 at 0.0045 0.6395 0.8525; neighbours 1 Ti at 1.84 Å, 2 Fe at 2.04–2.06 Å, 1 Mg at 2.17 Å
O ×1 at 0.3530 0.4220 0.6399; neighbours 1 Ti at 1.85 Å, 2 Fe at 1.99–2.06 Å, 1 Mg at 2.21 Å
Volume 174.4 Å³ per formula unit, formation energy -2.343 eV/atom

### MgFe2Ti4O10
Space group Amm2 (No. 38), 34 atoms in the conventional cell
Cell: a = 9.881 Å, b = 3.771 Å, c = 10.173 Å
Mg ×2 at 0.5000 0.5000 0.0212; neighbours 7 O at 2.18–2.31 Å
Ti ×4 at 0.8161 0.0000 0.1126; neighbours 5 O at 1.76–2.02 Å, 1 Ti at 2.87 Å
Ti ×4 at 0.6881 0.5000 0.3588; neighbours 6 O at 1.92–2.24 Å, 1 Ti at 2.87 Å
Fe ×2 at 0.0000 0.5000 0.2918; neighbours 6 O at 2.04–2.28 Å
Fe ×2 at 0.5000 0.0000 0.2141; neighbours 6 O at 1.90–2.14 Å
O ×4 at 0.3482 0.0000 0.3641; neighbours 2 Ti at 1.92 Å, 1 Fe at 2.14 Å, 1 Mg at 2.19 Å
O ×4 at 0.1999 0.5000 0.1792; neighbours 3 Ti at 2.01–2.14 Å, 1 Fe at 2.28 Å
O ×4 at 0.3698 0.0000 0.0546; neighbours 2 Ti at 1.93–2.07 Å, 1 Fe at 2.07 Å, 2 Mg at 2.31 Å
O ×4 at 0.1304 0.5000 0.4470; neighbours 2 Ti at 1.76–2.01 Å, 1 Fe at 2.04 Å
O ×2 at 0.5000 0.5000 0.2350; neighbours 2 Fe at 1.90 Å, 1 Mg at 2.18 Å, 2 Ti at 2.24 Å
O ×2 at 0.0000 0.0000 0.1987; neighbours 2 Ti at 2.02 Å, 2 Fe at 2.11 Å
Volume 189.5 Å³ per formula unit, formation energy -2.675 eV/atom

### MgFe2Ti2O6
Space group R3 (No. 146), 33 atoms in the conventional cell
Cell: a = 5.106 Å, c = 14.894 Å
Mg ×3 at 0.3333 0.6667 0.0260; neighbours 6 O at 2.02–2.04 Å
Ti ×3 at 0.6667 0.3333 0.0345; neighbours 6 O at 2.02–2.13 Å, 1 Fe at 2.58 Å
Ti ×3 at 0.0000 0.0000 0.1821; neighbours 6 O at 2.04–2.12 Å, 1 Fe at 2.73 Å
Fe ×3 at 0.6667 0.3333 0.3322; neighbours 6 O at 2.06–2.25 Å, 1 Ti at 2.73 Å
Fe ×3 at 0.3333 0.6667 0.1943; neighbours 6 O at 2.05–2.19 Å, 1 Ti at 2.58 Å
O ×9 at 0.6733 0.9934 0.1019; neighbours 2 Ti at 2.02–2.04 Å, 1 Mg at 2.04 Å, 2 Fe at 2.19–2.25 Å
O ×9 at 0.0325 0.3275 0.2763; neighbours 1 Mg at 2.02 Å, 2 Fe at 2.05 Å, 2 Ti at 2.12 Å
Volume 112.1 Å³ per formula unit, formation energy -2.393 eV/atom

### MgFe4Ti2O10
Space group Cm (No. 8), 34 atoms in the conventional cell
Cell: a = 10.070 Å, b = 3.792 Å, c = 10.035 Å, β = 93.54 °
Mg ×2 at 0.9997 0.5000 0.9988; neighbours 6 O at 1.95–2.27 Å
Ti ×2 at 0.6646 0.5000 0.2622; neighbours 6 O at 1.80–2.52 Å
Ti ×2 at 0.8349 0.0000 0.7380; neighbours 6 O at 1.80–2.51 Å
Fe ×2 at 0.6462 0.5000 0.5621; neighbours 6 O at 1.96–2.15 Å
Fe ×2 at 0.8534 0.0000 0.4381; neighbours 6 O at 1.96–2.15 Å
Fe ×2 at 0.8301 0.0000 0.0848; neighbours 6 O at 1.90–2.33 Å
Fe ×2 at 0.6713 0.5000 0.9165; neighbours 6 O at 1.90–2.32 Å
O ×2 at 0.8043 0.5000 0.4274; neighbours 3 Fe at 1.96–2.15 Å, 1 Ti at 2.11 Å
O ×2 at 0.6953 0.0000 0.5727; neighbours 3 Fe at 1.96–2.15 Å, 1 Ti at 2.11 Å
O ×2 at 0.6703 0.0000 0.9158; neighbours 3 Fe at 1.90–2.27 Å, 1 Mg at 1.95 Å, 1 Ti at 2.51 Å
O ×2 at 0.8300 0.5000 0.0837; neighbours 3 Fe at 1.90–2.25 Å, 1 Mg at 1.96 Å, 1 Ti at 2.52 Å
O ×2 at 0.5381 0.5000 0.3815; neighbours 1 Ti at 1.80 Å, 2 Fe at 1.98–2.06 Å
O ×2 at 0.9615 0.0000 0.6185; neighbours 1 Ti at 1.80 Å, 2 Fe at 1.98–2.05 Å
O ×2 at 0.7249 0.0000 0.2632; neighbours 2 Ti at 1.99 Å, 2 Fe at 2.12–2.14 Å
O ×2 at 0.7749 0.5000 0.7369; neighbours 2 Ti at 1.99 Å, 2 Fe at 2.12–2.14 Å
O ×2 at 0.9419 0.0000 0.8885; neighbours 1 Ti at 1.80 Å, 2 Mg at 2.25 Å, 2 Fe at 2.31–2.33 Å
O ×2 at 0.5582 0.5000 0.1113; neighbours 1 Ti at 1.80 Å, 2 Mg at 2.27 Å, 2 Fe at 2.30–2.32 Å
Volume 191.2 Å³ per formula unit, formation energy -2.257 eV/atom

### MgFeTiO4
Space group Cm (No. 8), 14 atoms in the conventional cell
Cell: a = 10.679 Å, b = 3.365 Å, c = 4.989 Å, β = 106.69 °
Mg ×2 at 0.6174 0.0000 0.3716; neighbours 6 O at 2.02–2.24 Å
Ti ×2 at 0.7633 0.5000 0.8844; neighbours 5 O at 1.77–2.01 Å
Fe ×2 at 0.9873 0.0000 0.8494; neighbours 5 O at 1.90–2.28 Å
O ×2 at 0.9511 0.5000 0.0511; neighbours 1 Ti at 1.94 Å, 1 Mg at 2.02 Å, 2 Fe at 2.05 Å
O ×2 at 0.7825 0.0000 0.7210; neighbours 2 Ti at 1.91 Å, 1 Mg at 2.09 Å, 1 Fe at 2.09 Å
O ×2 at 0.5889 0.5000 0.5928; neighbours 1 Fe at 1.90 Å, 1 Ti at 2.01 Å, 2 Mg at 2.08 Å
O ×2 at 0.6904 0.5000 0.1607; neighbours 1 Ti at 1.77 Å, 2 Mg at 2.24 Å, 1 Fe at 2.28 Å
Volume 85.9 Å³ per formula unit, formation energy -2.642 eV/atom

### MgFe4Ti2O10
Space group P1 (No. 1), 17 atoms in the conventional cell
Cell: a = 5.087 Å, b = 5.587 Å, c = 7.685 Å, α = 110.06 °, β = 90.86 °, γ = 116.70 °
Mg ×1 at 0.1944 0.3811 0.9038; neighbours 6 O at 2.00–2.09 Å
Ti ×1 at 0.9697 0.9735 0.5004; neighbours 6 O at 1.88–2.21 Å
Ti ×1 at 0.9925 0.9291 0.0388; neighbours 6 O at 1.79–2.77 Å
Fe ×1 at 0.3953 0.7995 0.7625; neighbours 6 O at 1.91–2.22 Å
Fe ×1 at 0.6407 0.2916 0.6527; neighbours 5 O at 1.94–2.38 Å
Fe ×1 at 0.6399 0.2271 0.2011; neighbours 6 O at 1.89–2.25 Å
Fe ×1 at 0.3709 0.7127 0.3007; neighbours 6 O at 2.01–2.46 Å
O ×1 at 0.1823 0.9636 0.2515; neighbours 2 Ti at 1.79–2.21 Å, 2 Fe at 2.14–2.25 Å
O ×1 at 0.8181 0.0012 0.7251; neighbours 2 Ti at 1.89–2.77 Å, 2 Fe at 2.01–2.38 Å, 1 Mg at 2.08 Å
O ×1 at 0.5730 0.7894 0.0244; neighbours 1 Ti at 1.90 Å, 1 Mg at 2.08 Å, 3 Fe at 2.21–2.46 Å
O ×1 at 0.7559 0.1300 0.4076; neighbours 1 Ti at 1.93 Å, 3 Fe at 2.00–2.12 Å
O ×1 at 0.3786 0.1429 0.9634; neighbours 1 Ti at 2.01 Å, 2 Fe at 2.03–2.05 Å, 1 Mg at 2.09 Å
O ×1 at 0.2579 0.8548 0.5538; neighbours 3 Fe at 1.91–2.18 Å, 1 Ti at 1.95 Å
O ×1 at 0.0259 0.3258 0.1285; neighbours 2 Fe at 1.93–2.02 Å, 1 Mg at 2.00 Å, 1 Ti at 2.01 Å
O ×1 at 0.6752 0.5932 0.3467; neighbours 1 Ti at 1.88 Å, 2 Fe at 1.89–2.01 Å
O ×1 at 0.9873 0.6041 0.8491; neighbours 1 Ti at 1.89 Å, 2 Fe at 1.94–2.11 Å, 1 Mg at 2.09 Å
O ×1 at 0.3173 0.3875 0.6538; neighbours 2 Fe at 1.94–2.00 Å, 1 Mg at 2.04 Å, 1 Ti at 2.06 Å
Volume 179.5 Å³ per formula unit, formation energy -2.310 eV/atom

### MgFe2Ti2O6
Space group Amm2 (No. 38), 22 atoms in the conventional cell
Cell: a = 8.521 Å, b = 2.858 Å, c = 10.190 Å
Mg ×2 at 0.5000 0.5000 0.9580; neighbours 4 O at 1.87–1.97 Å
Ti ×4 at 0.8166 0.5000 0.5309; neighbours 5 O at 1.93–2.05 Å, 1 Fe at 2.74 Å, 2 Ti at 2.86 Å
Fe ×2 at 0.0000 0.0000 0.8106; neighbours 6 O at 2.14–2.23 Å, 2 Ti at 2.74 Å
Fe ×2 at 0.5000 0.5000 0.7002; neighbours 6 O at 2.02–2.25 Å
O ×4 at 0.1541 0.5000 0.8992; neighbours 2 Ti at 1.98 Å, 2 Fe at 2.14 Å
O ×2 at 0.5000 0.0000 0.8401; neighbours 2 Mg at 1.87 Å, 2 Fe at 2.02 Å
O ×4 at 0.6618 0.0000 0.5958; neighbours 1 Mg at 1.97 Å, 2 Ti at 2.05 Å, 2 Fe at 2.25 Å
O ×2 at 0.0000 0.5000 0.6429; neighbours 2 Ti at 1.93 Å, 2 Fe at 2.23 Å
Volume 124.1 Å³ per formula unit, formation energy -2.208 eV/atom

### MgFeTiO4
Space group P1 (No. 1), 7 atoms in the conventional cell
Cell: a = 3.908 Å, b = 4.176 Å, c = 5.329 Å, α = 112.51 °, β = 111.32 °, γ = 90.22 °
Mg ×1 at 0.5202 0.5278 0.0540; neighbours 6 O at 1.99–2.28 Å
Ti ×1 at 0.7999 0.2287 0.5288; neighbours 6 O at 1.79–2.31 Å, 1 Fe at 2.73 Å
Fe ×1 at 0.9753 0.9829 0.9592; neighbours 5 O at 2.03–2.09 Å, 1 Ti at 2.73 Å
O ×1 at 0.9709 0.4844 0.9589; neighbours 1 Ti at 1.96 Å, 2 Mg at 1.99 Å, 2 Fe at 2.08 Å
O ×1 at 0.7522 0.7692 0.5044; neighbours 2 Ti at 1.88–2.31 Å, 1 Mg at 2.04 Å, 1 Fe at 2.06 Å
O ×1 at 0.5365 0.0483 0.0876; neighbours 1 Ti at 2.01 Å, 2 Fe at 2.03–2.05 Å, 2 Mg at 2.08–2.11 Å
O ×1 at 0.2665 0.2801 0.5500; neighbours 2 Ti at 1.79–2.14 Å, 1 Mg at 2.28 Å
Volume 73.8 Å³ per formula unit, formation energy -2.633 eV/atom

* * *

## Crystal structure (±0.03 eV per atom)

Mg3Fe4V6O24
Space group P-1 (No. 2), 37 atoms in the conventional cell
Cell: a = 6.638 Å, b = 8.024 Å, c = 9.697 Å, α = 105.17 °, β = 105.93 °, γ = 102.30 °
Mg ×1 at 0.0000 0.5000 0.5000
Mg ×2 at 0.7209 0.7016 0.2092
V ×2 at 0.8989 0.9086 0.6672
V ×2 at 0.2240 0.6555 0.2744
V ×2 at 0.6042 0.2712 0.1293
Fe ×2 at 0.3806 0.9555 0.6100
Fe ×2 at 0.0496 0.2109 0.0147
O ×2 at 0.0707 0.0525 0.1418
O ×2 at 0.5548 0.1206 0.2196
O ×2 at 0.1833 0.4369 0.1935
O ×2 at 0.9889 0.2863 0.8341
O ×2 at 0.2331 0.7814 0.9701
O ×2 at 0.8679 0.9648 0.3481
O ×2 at 0.5268 0.2333 0.7286
O ×2 at 0.3575 0.2701 0.0001
O ×2 at 0.3336 0.0355 0.4231
O ×2 at 0.2176 0.7001 0.4605
O ×2 at 0.7431 0.4806 0.2670
O ×2 at 0.1247 0.3032 0.4151
Volume 456.2 Å³ per formula unit, formation energy -86.14 eV per formula unit